Mixtures of solids and their lowest-energy products at 0 K (calculated)

2 PCl3 + 3 UCl6 -> UCl4 + 2 UPCl10
Formation energies (eV): PCl3 -3.309; UCl6 -11.323; UCl4 -10.701; UPCl10 -16.517.
ΔE = 1×(-10.701) + 2×(-16.517) − 2×(-3.309) − 3×(-11.323) ≈ -3.15 ± 0.2 eV

Sm2O3 + 2 Lu -> 2 Sm + Lu2O3
Formation energies (eV): Sm2O3 -18.84; Lu 0.00; Sm 0.00; Lu2O3 -19.87.
ΔE = 2×(0.00) + 1×(-19.87) − 1×(-18.84) − 2×(0.00) = -1.03 ± 0.14 eV

3 HgF2 + 2 AsF3 -> Hg3As2F12
Formation energies (eV): HgF2 -4.622; AsF3 -9.006; Hg3As2F12 -33.334.
ΔE = 1×(-33.334) − 3×(-4.622) − 2×(-9.006) ≈ -1.46 ± 0.12 eV

MnTe + Pr2Te3: no products of lower energy found


PCl3 + 2 Ru -> RuCl3 + RuP
Formation energies (eV): PCl3 -3.31; Ru 0.00; RuCl3 -2.66; RuP -1.15.
ΔE = 1×(-2.66) + 1×(-1.15) − 1×(-3.31) − 2×(0.00) = -0.50 ± 0.12 eV

CeF3 + NaF: no products of lower energy found


PCl5 + LuCl3: no products of lower energy found

LiCl + BCl3: no products of lower energy found

Dy2O3 + OsO2: no products of lower energy found


Crystal structures of PCl5 (±4 kJ/mol)

A) P4/n, 153.3 Å³ per formula unit, energy above the lowest 0.8 kJ/mol; a = 9.099 Å, c = 7.407 Å; origin choice 2
   P (0.750, 0.250, 0.000): 4 Cl at 1.94 Å
   P (0.750, 0.750, 0.376): 6 Cl at 2.12–2.16 Å
   Cl (0.416, 0.699, 0.849): 1 P at 1.94 Å
   Cl (0.750, 0.750, 0.089): 1 P at 2.12 Å
   Cl (0.750, 0.750, 0.668): 1 P at 2.16 Å
   Cl (0.532, 0.664, 0.379): 1 P at 2.14 Å
B) C2/m, 147.2 Å³ per formula unit, energy above the lowest 0.0 kJ/mol; a = 14.624 Å, b = 8.269 Å, c = 8.703 Å, β = 123.0 °
   P (0.738, 0.000, 0.220): 4 Cl at 1.94 Å
   P (0.500, 0.000, 0.500): 6 Cl at 2.13 Å
   Cl (0.664, 0.000, 0.566): 1 P at 2.14 Å
   Cl (0.542, 0.818, 0.701): 1 P at 2.13 Å
   Cl (0.858, 0.000, 0.476): 1 P at 1.94 Å
   Cl (0.649, 0.808, 0.167): 1 P at 1.94 Å
   Cl (0.702, 0.500, 0.932): 1 P at 1.94 Å
   Cl (0.500, 0.500, 0.000): no near neighbours


Relaxed crystal structures (±3 kJ/mol per atom)

TlZnSClO4
Space group P2_1/c (No. 14), 32 atoms in the conventional cell
Cell: a = 7.153 Å, b = 9.510 Å, c = 8.008 Å, β = 93.70 °
Tl ×4 at 0.8686 0.5909 0.2132
Zn ×4 at 0.4039 0.7974 0.9658
S ×4 at 0.6133 0.5590 0.7733
Cl ×4 at 0.1176 0.6811 0.5486
O ×4 at 0.5606 0.0893 0.2379
O ×4 at 0.7959 0.9298 0.3610
O ×4 at 0.4627 0.8849 0.3729
O ×4 at 0.6155 0.6374 0.6124
Volume 135.9 Å³ per formula unit, formation energy −1208 kJ/mol

---

ZrSCl6O
Space group P2_1/c (No. 14), 36 atoms in the conventional cell
Cell: a = 6.590 Å, b = 21.499 Å, c = 7.118 Å, β = 114.73 °
Zr ×4 at 0.4997 0.4242 0.6577
S ×4 at 0.1104 0.3579 0.1657
Cl ×4 at 0.7497 0.4674 0.9713
Cl ×4 at 0.2868 0.5275 0.5392
Cl ×4 at 0.6875 0.3287 0.6781
Cl ×4 at 0.2290 0.3875 0.7648
Cl ×4 at 0.2786 0.2774 0.1808
Cl ×4 at 0.8845 0.3251 0.2659
O ×4 at 0.2651 0.3973 0.3322
Volume 229.0 Å³ per formula unit, formation energy −1258 kJ/mol


Crystal structures of SiCl2O (±0.6 kcal/mol)

a) P-1, 92.5 Å³ per formula unit, energy above the lowest 1.8 kcal/mol
   Si: 2 O at 1.62 Å, 2 Cl at 2.01 Å
   Cl: 1 Si at 2.01 Å
   O: 2 Si at 1.62 Å

b) P-1, 90.1 Å³ per formula unit, energy above the lowest 0.0 kcal/mol
   Si: 2 O at 1.60 Å, 2 Cl at 2.01 Å
   Cl: 1 Si at 2.01 Å
   O: 2 Si at 1.60 Å


Mixtures of solids and their lowest-energy products at 0 K

3 SiCl4 + 4 Gd -> 3 Si + 4 GdCl3
Formation energies (eV): SiCl4 −7.4013; Gd 0.0000; Si 0.0000; GdCl3 −10.5269.
ΔE = 3×(0.0000) + 4×(−10.5269) − 3×(−7.4013) − 4×(0.0000) ≈ −19.90 ± 0.4 eV

Pr2S3 + In: no products of lower energy found

AsCl3 + VCl5 -> AsCl5 + VCl3
Formation energies (eV): AsCl3 −3.3772; VCl5 −6.2118; AsCl5 −3.5452; VCl3 −6.1186.
ΔE = 1×(−3.5452) + 1×(−6.1186) − 1×(−3.3772) − 1×(−6.2118) ≈ −0.07 ± 0.07 eV

2 Ag2O + Tc -> 4 Ag + TcO2
Formation energies (eV): Ag2O −0.36; Tc 0.00; Ag 0.00; TcO2 −4.65.
ΔE = 4×(0.00) + 1×(−4.65) − 2×(−0.36) − 1×(0.00) = −3.93 ± 0.14 eV

2 CuTe + Nd2Te3 -> Cu2Te + 2 NdTe2
Formation energies (eV): CuTe −0.26; Nd2Te3 −8.62; Cu2Te −0.44; NdTe2 −4.48.
ΔE = 1×(−0.44) + 2×(−4.48) − 2×(−0.26) − 1×(−8.62) = −0.26 ± 0.3 eV

Li3N + Y -> 3 Li + YN
Formation energies (eV): Li3N −1.739; Y 0.000; Li 0.000; YN −3.855.
ΔE = 3×(0.000) + 1×(−3.855) − 1×(−1.739) − 1×(0.000) ≈ −2.12 ± 0.4 eV

MgCl2 + WCl6: no products of lower energy found

PdTe + Li2Te: no products of lower energy found


SiCl4 + 4 Li -> Si + 4 LiCl
Formation energies (kJ/mol): SiCl4 -714; Li 0; Si 0; LiCl -410.
ΔE = 1×(0) + 4×(-410) − 1×(-714) − 4×(0) = -926 ± 17 kJ/mol

CeO2 + Au: no products of lower energy found

TcI4 + 2 Ca -> Tc + 2 CaI2
Formation energies (kJ/mol): TcI4 -58; Ca 0; Tc 0; CaI2 -537.
ΔE = 1×(0) + 2×(-537) − 1×(-58) − 2×(0) = -1016 ± 13 kJ/mol

3 HfCl4 + 4 Ac -> 3 Hf + 4 AcCl3
Formation energies (kJ/mol): HfCl4 -1003.1; Ac 0.0; Hf 0.0; AcCl3 -1108.9.
ΔE = 3×(0.0) + 4×(-1108.9) − 3×(-1003.1) − 4×(0.0) ≈ -1426 ± 40 kJ/mol

MnBr2 + NiBr2: no products of lower energy found

2 BiBr3 + 3 Be -> 2 Bi + 3 BeBr2
Formation energies (kJ/mol): BiBr3 -260.72; Be 0.00; Bi 0.00; BeBr2 -354.26.
ΔE = 2×(0.00) + 3×(-354.26) − 2×(-260.72) − 3×(0.00) ≈ -541 ± 20 kJ/mol


3 SiCl4 + 4 Tb -> 3 Si + 4 TbCl3   -1908 ± 40 kJ/mol
EuF3 + Ga: no products of lower energy found
2 RhCl3 + 5 SnCl2 -> 4 SnCl4 + Rh2Sn   -26 ± 16 kJ/mol
PdCl2 + AsCl3: no products of lower energy found


SiCl4 + Zr → Si + ZrCl4   -2.84 ± 0.12 eV
CsCl + KCl: no products of lower energy found
ErCl3 + ZnCl2: no products of lower energy found
ScN + Zr3N4: no products of lower energy found
WCl4 + RhCl3: no products of lower energy found
TaCl5 + AuCl3: no products of lower energy found
3 HgF2 + W → 3 Hg + WF6   -4.73 ± 0.2 eV
HgI2 + CrI3: no products of lower energy found
LiBr + PBr5: no products of lower energy found
Na2S + Re: no products of lower energy found